# Crystal structure (computed, ±0.05 eV/atom)

### Mg6CoBi
Space group Amm2 (No. 38), 16 atoms in the conventional cell
Cell: a = 4.890 Å, b = 6.255 Å, c = 11.101 Å
Mg ×4 at 0.5000 0.2385 0.0743; neighbours 1 Co at 2.69 Å, 8 Mg at 2.98–3.27 Å, 2 Bi at 3.12 Å
Mg ×2 at 0.5000 0.0000 0.3318; neighbours 10 Mg at 3.06–3.22 Å, 2 Co at 3.16 Å
Mg ×4 at 0.0000 0.7353 0.4071; neighbours 2 Co at 2.88 Å, 8 Mg at 2.94–3.31 Å, 2 Bi at 3.05–3.32 Å
Mg ×2 at 0.0000 0.0000 0.1664; neighbours 10 Mg at 3.04–3.23 Å, 2 Bi at 3.13 Å
Co ×2 at 0.5000 0.5000 0.3723; neighbours 8 Mg at 2.69–3.16 Å, 2 Bi at 3.34 Å
Bi ×2 at 0.0000 0.5000 0.1668; neighbours 10 Mg at 3.05–3.32 Å, 2 Co at 3.34 Å
Volume 169.8 Å³ per formula unit, formation energy 0.067 eV/atom